## Relaxed crystal structure (calculated, from a machine-learned potential, ±0.05 eV/atom)

Sr2Ge2Pb
Space group Cmmm (No. 65), 10 atoms in the conventional cell
Cell: a = 4.020 Å, b = 15.371 Å, c = 4.579 Å
Sr ×4; neighbours 6 Ge at 3.23–3.46 Å, 4 Pb at 3.65 Å, 7 Sr at 4.01–4.58 Å
Ge ×4; neighbours 2 Ge at 2.51 Å, 1 Pb at 3.09 Å, 6 Sr at 3.23–3.46 Å
Pb ×2; neighbours 2 Ge at 3.09 Å, 8 Sr at 3.65 Å
Volume 141.5 Å³ per formula unit, formation energy -0.589 eV/atom

---

## Relaxed crystal structures

ZrCrCo
Space group Amm2 (No. 38), 24 atoms in the conventional cell
Cell: a = 7.958 Å, b = 4.997 Å, c = 8.793 Å
Zr ×4 at 0.8169 0.0000 0.6659
Zr ×4 at 0.6932 0.5000 0.8342
Cr ×4 at 0.5000 0.7521 0.5842
Cr ×4 at 0.2467 0.5000 0.5008
Co ×2 at 0.0000 0.5000 0.6690
Co ×4 at 0.0000 0.7478 0.9164
Co ×2 at 0.5000 0.0000 0.8282
Volume 43.7 Å³ per formula unit, formation energy -0.179 eV/atom

---

WFe2Al
Space group Fm-3m (No. 225), 16 atoms in the conventional cell
Cell: a = 5.849 Å
Al ×4 at 0.5000 0.5000 0.5000
Fe ×8 at 0.2500 0.2500 0.2500
W ×4 at 0.0000 0.0000 0.0000
Volume 50.0 Å³ per formula unit, formation energy -0.131 eV/atom

---

CH2F3O3SSi
Space group P2_1/c (No. 14), 44 atoms in the conventional cell
Cell: a = 8.935 Å, b = 6.583 Å, c = 10.492 Å, β = 110.50 °
Si ×4 at 0.0008 0.4574 0.3913
H ×4 at 0.8486 0.3976 0.2889
H ×4 at 0.1012 0.5882 0.3420
C ×4 at 0.4005 0.2429 0.5669
S ×4 at 0.2068 0.1303 0.5504
O ×4 at 0.1033 0.2253 0.4170
O ×4 at 0.2185 0.9177 0.5356
O ×4 at 0.1659 0.2108 0.6608
F ×4 at 0.3886 0.4434 0.5739
F ×4 at 0.4392 0.1963 0.4602
F ×4 at 0.5114 0.1763 0.6790
Volume 144.5 Å³ per formula unit, formation energy -1.196 eV/atom

---

Cs2NiAs2
Space group Cmcm (No. 63), 20 atoms in the conventional cell
Cell: a = 7.037 Å, b = 14.514 Å, c = 6.049 Å
Cs ×4 at 0.0000 0.2098 0.2500
Cs ×4 at 0.5000 0.0960 0.2500
Ni ×4 at 0.5000 0.5000 0.0000
As ×8 at 0.3291 0.4071 0.2500
Volume 154.5 Å³ per formula unit, formation energy -0.538 eV/atom